LiSrCoNdO4 polymorphs (calculated, ±1.2 kcal/mol)

A) Cm, 99.8 Å³ per formula unit, relative energy 0.0 kcal/mol
   Sr: 7 O at 2.48–2.59 Å
   Li: 5 O at 2.02–2.32 Å
   Nd: 7 O at 2.34–2.54 Å
   Co: 5 O at 2.01–2.34 Å
   O: 1 Co at 2.01 Å, 1 Li at 2.17 Å, 2 Nd at 2.43 Å, 2 Sr at 2.53 Å
   O: 1 Li at 2.09 Å, 2 Nd at 2.34 Å, 1 Co at 2.34 Å, 2 Sr at 2.48 Å
   O: 2 Li at 2.02 Å, 1 Co at 2.08 Å, 1 Nd at 2.45 Å, 2 Sr at 2.59 Å
   O: 2 Co at 2.09 Å, 1 Li at 2.32 Å, 1 Sr at 2.50 Å, 2 Nd at 2.54 Å
B) Pmm2, 105.1 Å³ per formula unit, relative energy 2.7 kcal/mol
   Sr: 7 O at 2.54–2.67 Å
   Li: 4 O at 1.90–2.11 Å
   Nd: 7 O at 2.20–2.56 Å
   Co: 4 O at 1.95–2.01 Å
   O: 4 Nd at 2.49 Å, 1 Sr at 2.56 Å
   O: 1 Nd at 2.20 Å, 4 Sr at 2.54 Å
   O: 2 Co at 1.95 Å, 2 Li at 2.11 Å, 2 Nd at 2.56 Å
   O: 2 Li at 1.90 Å, 2 Co at 2.01 Å, 2 Sr at 2.67 Å
C) P1, 110.9 Å³ per formula unit, relative energy 14.5 kcal/mol
   Sr: 6 O at 2.40–2.63 Å
   Li: 3 O at 1.88–2.34 Å
   Nd: 6 O at 2.29–2.48 Å
   Co: 5 O at 2.00–2.40 Å
   O: 2 Li at 1.88–2.34 Å, 1 Co at 2.17 Å, 2 Nd at 2.29–2.35 Å
   O: 1 Li at 2.03 Å, 2 Nd at 2.34–2.48 Å, 2 Sr at 2.54 Å
   O: 2 Co at 2.00 Å, 2 Sr at 2.40–2.43 Å
   O: 2 Co at 2.17–2.40 Å, 2 Nd at 2.30–2.41 Å, 2 Sr at 2.55–2.63 Å